## Relaxed crystal structures (computed, from a machine-learned potential, ±0.05 eV/atom)

### KReC3N3SO
Space group I4_1/a (No. 88), 160 atoms in the conventional cell, origin choice 2
Cell: a = 14.263 Å, c = 13.666 Å
K ×16 at 0.6308 0.9997 0.5756; neighbours 6 N at 2.75–2.96 Å, 1 O at 3.33 Å
Re ×16 at 0.4732 0.1567 0.8047; neighbours 3 C at 2.09 Å, 3 S at 2.34 Å, 3 Re at 2.74–2.77 Å
C ×16 at 0.5354 0.0237 0.7917; neighbours 1 N at 1.16 Å, 1 Re at 2.10 Å
C ×16 at 0.8511 0.5755 0.2994; neighbours 1 N at 1.16 Å, 1 Re at 2.09 Å
C ×16 at 0.4641 0.1323 0.6533; neighbours 1 N at 1.16 Å, 1 Re at 2.10 Å
S ×16 at 0.8746 0.7851 0.2769; neighbours 3 Re at 2.34 Å
N ×16 at 0.5715 0.9519 0.7772; neighbours 1 C at 1.16 Å, 2 K at 2.82–2.96 Å
N ×16 at 0.7839 0.5295 0.2977; neighbours 1 C at 1.16 Å, 2 K at 2.75–2.82 Å
N ×16 at 0.4582 0.1056 0.5732; neighbours 1 C at 1.16 Å, 2 K at 2.83–2.89 Å
O ×16 at 0.0638 0.2789 0.1103; neighbours 2 O at 1.47 Å, 1 K at 3.33 Å
Volume 173.8 Å³ per formula unit, formation energy −0.008 eV/atom

### HoN3O10
Space group P-1 (No. 2), 28 atoms in the conventional cell
Cell: a = 7.104 Å, b = 7.914 Å, c = 7.918 Å, α = 66.75 °, β = 67.83 °, γ = 66.14 °
Ho ×2 at 0.4504 0.7416 0.5615; neighbours 9 O at 2.30–2.57 Å
N ×2 at 0.0609 0.7310 0.8157; neighbours 3 O at 1.20–1.28 Å
N ×2 at 0.4503 0.7503 0.1981; neighbours 3 O at 1.19–1.32 Å
N ×2 at 0.8571 0.8106 0.3602; neighbours 3 O at 1.19–1.31 Å
O ×2 at 0.7098 0.5872 0.7729; neighbours 1 Ho at 2.57 Å
O ×2 at 0.2253 0.7074 0.8633; neighbours 1 N at 1.28 Å, 1 Ho at 2.30 Å
O ×2 at 0.0920 0.7579 0.6375; neighbours 1 N at 1.28 Å, 1 Ho at 2.35 Å
O ×2 at 0.8918 0.7286 0.9284; neighbours 1 N at 1.20 Å
O ×2 at 0.4657 0.5955 0.3456; neighbours 1 N at 1.32 Å, 2 Ho at 2.35–2.36 Å
O ×2 at 0.4307 0.8976 0.2353; neighbours 1 N at 1.25 Å, 1 Ho at 2.41 Å
O ×2 at 0.4528 0.7437 0.0498; neighbours 1 N at 1.19 Å
O ×2 at 0.6887 0.9300 0.4415; neighbours 1 N at 1.31 Å, 2 Ho at 2.37–2.39 Å
O ×2 at 0.8303 0.6526 0.3918; neighbours 1 N at 1.25 Å, 1 Ho at 2.46 Å
O ×2 at 0.0157 0.8546 0.2662; neighbours 1 N at 1.19 Å
Volume 180.6 Å³ per formula unit, formation energy −0.731 eV/atom

### Sr2NiTeO6
Space group C2/m (No. 12), 20 atoms in the conventional cell
Cell: a = 9.623 Å, b = 5.550 Å, c = 5.617 Å, β = 125.55 °
Sr ×4 at 0.7503 0.0000 0.2479; neighbours 12 O at 2.51–3.11 Å
Ni ×2 at 0.0000 0.5000 0.5000; neighbours 6 O at 2.06 Å
Te ×2 at 0.0000 0.0000 0.0000; neighbours 6 O at 1.91 Å
O ×4 at 0.2596 0.5000 0.7041; neighbours 1 Te at 1.91 Å, 1 Ni at 2.06 Å, 4 Sr at 2.51–3.11 Å
O ×8 at 0.9706 0.2418 0.2092; neighbours 1 Te at 1.91 Å, 1 Ni at 2.06 Å, 4 Sr at 2.61–2.97 Å
Volume 122.0 Å³ per formula unit, formation energy −2.240 eV/atom

### ScRh3Si7
Space group R-3c (No. 167), 66 atoms in the conventional cell
Cell: a = 7.469 Å, c = 19.665 Å
Sc ×6 at 0.0000 0.0000 0.0000; neighbours 6 Rh at 3.01 Å, 12 Si at 3.07–3.12 Å
Si ×6 at 0.0000 0.0000 0.2500; neighbours 3 Rh at 2.41 Å
Si ×36 at 0.1922 0.9882 0.1368; neighbours 3 Rh at 2.40–2.47 Å, 2 Si at 2.57 Å, 2 Sc at 3.07–3.12 Å
Rh ×18 at 0.0000 0.3232 0.2500; neighbours 7 Si at 2.40–2.47 Å, 2 Sc at 3.01 Å
Volume 158.3 Å³ per formula unit, formation energy −0.635 eV/atom

### TbFe3
Space group R-3m (No. 166), 36 atoms in the conventional cell
Cell: a = 5.120 Å, c = 24.462 Å
Tb ×3 at 0.0000 0.0000 0.0000; neighbours 18 Fe at 2.96–3.24 Å, 2 Tb at 3.47 Å
Tb ×6 at 0.6667 0.3333 0.1916; neighbours 12 Fe at 2.96–3.08 Å, 4 Tb at 3.20–3.47 Å
Fe ×3 at 0.3333 0.6667 0.1667; neighbours 6 Fe at 2.56 Å, 6 Tb at 3.02 Å
Fe ×6 at 0.6667 0.3333 0.0006; neighbours 9 Fe at 2.47–2.96 Å, 3 Tb at 2.96 Å
Fe ×18 at 0.1672 0.3344 0.2521; neighbours 7 Fe at 2.47–2.57 Å, 5 Tb at 2.96–3.24 Å
Volume 61.7 Å³ per formula unit, formation energy −0.041 eV/atom

### Ba2CdH6P4O16
Space group P2_1/c (No. 14), 58 atoms in the conventional cell
Cell: a = 5.401 Å, b = 10.120 Å, c = 12.301 Å, β = 100.33 °
Ba ×4 at 0.6364 0.3478 0.8216; neighbours 12 O at 2.65–3.58 Å
Cd ×2 at 0.5000 0.5000 0.5000; neighbours 6 O at 2.23–2.32 Å
P ×4 at 0.2640 0.3037 0.0527; neighbours 4 O at 1.50–1.58 Å
P ×4 at 0.9151 0.0095 0.8020; neighbours 4 O at 1.51–1.58 Å
H ×4 at 0.2060 0.4674 0.9365; neighbours 1 O at 1.00 Å
H ×4 at 0.9290 0.1849 0.0593; neighbours 1 O at 1.00 Å
H ×4 at 0.1176 0.1763 0.7460; neighbours 1 O at 0.99 Å
O ×4 at 0.2618 0.4535 0.0180; neighbours 1 H at 1.00 Å, 1 P at 1.57 Å, 2 Ba at 2.80–3.58 Å
O ×4 at 0.9777 0.2641 0.0191; neighbours 1 H at 1.00 Å, 1 P at 1.58 Å, 1 Ba at 2.90 Å
O ×4 at 0.3411 0.3026 0.1763; neighbours 1 P at 1.50 Å, 2 Ba at 2.65–3.54 Å
O ×4 at 0.4250 0.2255 0.9880; neighbours 1 P at 1.51 Å, 1 Cd at 2.32 Å, 1 Ba at 2.80 Å
O ×4 at 0.9772 0.1607 0.7868; neighbours 1 H at 0.99 Å, 1 P at 1.58 Å, 1 Ba at 2.73 Å
O ×4 at 0.1410 0.9439 0.8752; neighbours 1 P at 1.53 Å, 1 Cd at 2.32 Å, 1 Ba at 3.05 Å
O ×4 at 0.8756 0.9434 0.6889; neighbours 1 P at 1.52 Å, 2 Ba at 2.83–2.91 Å
O ×4 at 0.6754 0.0102 0.8492; neighbours 1 P at 1.51 Å, 1 Cd at 2.23 Å, 2 Ba at 2.95–3.44 Å
Volume 330.7 Å³ per formula unit, formation energy −2.286 eV/atom

### Li6NdB3O9
Space group P2_1/c (No. 14), 76 atoms in the conventional cell
Cell: a = 7.238 Å, b = 16.463 Å, c = 6.703 Å, β = 105.49 °
Li ×4 at 0.4284 0.9969 0.8249; neighbours 4 O at 1.86–1.93 Å
Li ×4 at 0.9530 0.0294 0.3293; neighbours 4 O at 1.89–2.06 Å
Li ×4 at 0.7879 0.2945 0.1320; neighbours 5 O at 1.96–2.34 Å
Li ×4 at 0.1933 0.0344 0.0558; neighbours 5 O at 1.92–2.37 Å
Li ×4 at 0.0571 0.2033 0.0515; neighbours 5 O at 2.01–2.24 Å
Li ×4 at 0.6402 0.4498 0.0778; neighbours 4 O at 1.88–2.23 Å
Nd ×4 at 0.4198 0.1892 0.8480; neighbours 8 O at 2.36–2.56 Å
B ×4 at 0.0565 0.1130 0.6871; neighbours 3 O at 1.37–1.39 Å
B ×4 at 0.7903 0.3815 0.5035; neighbours 3 O at 1.36–1.39 Å
B ×4 at 0.4171 0.3662 0.8385; neighbours 3 O at 1.35–1.39 Å
O ×4 at 0.8930 0.0755 0.5752; neighbours 1 B at 1.37 Å, 4 Li at 1.88–2.34 Å
O ×4 at 0.0709 0.1957 0.7227; neighbours 1 B at 1.38 Å, 3 Li at 1.98–2.24 Å, 1 Nd at 2.44 Å
O ×4 at 0.2195 0.4331 0.2706; neighbours 1 B at 1.39 Å, 3 Li at 1.86–2.04 Å, 1 Nd at 2.46 Å
O ×4 at 0.9664 0.4137 0.5887; neighbours 1 B at 1.36 Å, 4 Li at 1.89–2.37 Å
O ×4 at 0.7664 0.2000 0.9487; neighbours 1 B at 1.39 Å, 3 Li at 1.96–2.17 Å, 1 Nd at 2.42 Å
O ×4 at 0.6253 0.4284 0.4635; neighbours 1 B at 1.39 Å, 3 Li at 1.92–2.21 Å, 1 Nd at 2.44 Å
O ×4 at 0.4169 0.4480 0.8239; neighbours 1 B at 1.35 Å, 4 Li at 1.87–2.09 Å
O ×4 at 0.3420 0.3171 0.6686; neighbours 1 B at 1.38 Å, 1 Li at 2.03 Å, 2 Nd at 2.36–2.42 Å
O ×4 at 0.5016 0.1725 0.5249; neighbours 1 B at 1.39 Å, 2 Li at 2.08–2.23 Å, 2 Nd at 2.41–2.56 Å
Volume 192.4 Å³ per formula unit, formation energy −2.751 eV/atom

### SrGa2Si2O8
Space group C2/c (No. 15), 104 atoms in the conventional cell
Cell: a = 13.196 Å, b = 13.128 Å, c = 8.470 Å, β = 99.88 °
Sr ×8 at 0.3163 0.2539 0.3016; neighbours 9 O at 2.43–3.33 Å
Ga ×8 at 0.3692 0.5715 0.1197; neighbours 4 O at 1.79–1.84 Å
Ga ×8 at 0.5802 0.1269 0.5235; neighbours 4 O at 1.81 Å
Si ×8 at 0.9205 0.1394 0.4924; neighbours 4 O at 1.62 Å
Si ×8 at 0.1443 0.5787 0.9015; neighbours 4 O at 1.60–1.64 Å
O ×8 at 0.9562 0.1336 0.0030; neighbours 1 Si at 1.62 Å, 1 Ga at 1.83 Å, 1 Sr at 2.72 Å
O ×8 at 0.4412 0.1259 0.5028; neighbours 1 Si at 1.62 Å, 1 Ga at 1.81 Å, 1 Sr at 2.74 Å
O ×8 at 0.3808 0.4355 0.1209; neighbours 1 Si at 1.62 Å, 1 Ga at 1.79 Å, 1 Sr at 3.03 Å
O ×8 at 0.3645 0.9571 0.6085; neighbours 1 Si at 1.60 Å, 1 Ga at 1.81 Å, 1 Sr at 3.33 Å
O ×8 at 0.3581 0.6270 0.3118; neighbours 1 Si at 1.62 Å, 1 Ga at 1.81 Å, 1 Sr at 2.87 Å
O ×8 at 0.2499 0.8747 0.9942; neighbours 1 Si at 1.64 Å, 1 Ga at 1.84 Å, 2 Sr at 2.60 Å
O ×8 at 0.8925 0.2501 0.5606; neighbours 1 Si at 1.63 Å, 1 Ga at 1.83 Å, 1 Sr at 2.43 Å
O ×8 at 0.3522 0.8709 0.2716; neighbours 1 Si at 1.62 Å, 1 Ga at 1.81 Å, 1 Sr at 2.69 Å
Volume 180.7 Å³ per formula unit, formation energy −2.930 eV/atom